## Crystal structures (calculated, machine-learned potential, ±3 kJ/mol per atom)

### CoSmSe2ClO6
Space group P-1 (No. 2), 44 atoms in the conventional cell
Cell: a = 7.085 Å, b = 8.837 Å, c = 11.898 Å, α = 97.30 °, β = 105.68 °, γ = 107.90 °
Sm ×2 at 0.1673 0.3805 0.4341
Sm ×2 at 0.1818 0.9021 0.9353
Co ×2 at 0.0953 0.1012 0.6540
Co ×2 at 0.0763 0.6133 0.1549
Se ×2 at 0.4817 0.2586 0.9249
Se ×2 at 0.2472 0.0147 0.2509
Se ×2 at 0.5386 0.2662 0.5911
Se ×2 at 0.7281 0.3955 0.2585
Cl ×2 at 0.8632 0.6253 0.9482
Cl ×2 at 0.8368 0.1100 0.4663
O ×2 at 0.8684 0.8853 0.6748
O ×2 at 0.3160 0.2829 0.6137
O ×2 at 0.4716 0.6442 0.5273
O ×2 at 0.2802 0.1019 0.8197
O ×2 at 0.9008 0.5043 0.3965
O ×2 at 0.1292 0.7271 0.7575
O ×2 at 0.1162 0.0151 0.1084
O ×2 at 0.1053 0.8278 0.2639
O ×2 at 0.6900 0.2270 0.8947
O ×2 at 0.5118 0.8449 0.9629
O ×2 at 0.7315 0.4303 0.6943
O ×2 at 0.7850 0.5137 0.1646
Volume 166.1 Å³ per formula unit, formation energy −1867 kJ/mol

### Co3YSe2ClO8
Space group P1 (No. 1), 30 atoms in the conventional cell
Cell: a = 6.351 Å, b = 7.036 Å, c = 9.476 Å, α = 90.01 °, β = 90.30 °, γ = 90.44 °
Y ×1 at 0.0013 0.7295 0.9976
Y ×1 at 0.4977 0.2699 0.5015
Co ×1 at 0.7538 0.9861 0.2622
Co ×1 at 0.7832 0.9875 0.7266
Co ×1 at 0.2466 0.0050 0.2450
Co ×1 at 0.5229 0.7986 0.5027
Co ×1 at 0.9438 0.2005 0.9971
Co ×1 at 0.2951 0.0277 0.7864
Se ×1 at 0.4908 0.5838 0.1897
Se ×1 at 0.9925 0.4136 0.3097
Se ×1 at 0.5073 0.5869 0.8131
Se ×1 at 0.0096 0.4164 0.6879
Cl ×1 at 0.9186 0.8595 0.4934
Cl ×1 at 0.5413 0.1333 0.9865
O ×1 at 0.9931 0.9951 0.1377
O ×1 at 0.9945 0.4236 0.1304
O ×1 at 0.4964 0.5736 0.6340
O ×1 at 0.7018 0.7262 0.1591
O ×1 at 0.8032 0.2712 0.6514
O ×1 at 0.2171 0.2696 0.6658
O ×1 at 0.4891 0.0050 0.3613
O ×1 at 0.2855 0.7328 0.1616
O ×1 at 0.3049 0.7338 0.8486
O ×1 at 0.1985 0.2670 0.3421
O ×1 at 0.0145 0.9962 0.8599
O ×1 at 0.5049 0.0072 0.6416
O ×1 at 0.7826 0.2692 0.3367
O ×1 at 0.7195 0.7319 0.8347
O ×1 at 0.4908 0.5731 0.3687
O ×1 at 0.9990 0.4262 0.8671
Volume 211.7 Å³ per formula unit, formation energy −2335 kJ/mol

### Sr3Co2Cl2O4
Space group I4/mmm (No. 139), 22 atoms in the conventional cell
Cell: a = 3.992 Å, c = 22.120 Å
Sr ×2 at 0.0000 0.0000 0.0000
Sr ×4 at 0.5000 0.5000 0.3482
Co ×4 at 0.5000 0.5000 0.0759
Cl ×4 at 0.5000 0.5000 0.2036
O ×8 at 0.5000 0.0000 0.4225
Volume 176.2 Å³ per formula unit, formation energy −2506 kJ/mol
Same arrangement of atoms: Sr3Fe2Cl2O4, Ca3Cu2Cl2O4

### Co6Te3Cl2O12
Space group P4_2/mbc (No. 135), 92 atoms in the conventional cell
Cell: a = 8.382 Å, c = 18.483 Å
Co ×16 at 0.3014 0.6828 0.8319
Co ×8 at 0.0000 0.5000 0.9166
Te ×8 at 0.3123 0.6796 0.5000
Te ×4 at 0.0000 0.5000 0.2500
Cl ×8 at 0.0000 0.0000 0.8566
O ×8 at 0.3578 0.9004 0.5000
O ×8 at 0.1622 0.6622 0.7500
O ×16 at 0.1619 0.6883 0.5750
O ×16 at 0.3845 0.8994 0.1729
Volume 324.7 Å³ per formula unit, formation energy −2789 kJ/mol

### RbCoCl3
Space group P6_3/mmc (No. 194), 10 atoms in the conventional cell
Cell: a = 6.922 Å, c = 5.932 Å
Rb ×2 at 0.3333 0.6667 0.7500
Co ×2 at 0.0000 0.0000 0.0000
Cl ×6 at 0.8387 0.1613 0.7500
Volume 123.1 Å³ per formula unit, formation energy −776 kJ/mol
Same arrangement of atoms: CsTiI3, CsCdBr3, CsScBr3, BaNiO3

### Rb3CoCl5
Space group I4/mcm (No. 140), 36 atoms in the conventional cell
Cell: a = 8.637 Å, c = 14.127 Å
Rb ×4 at 0.0000 0.0000 0.2500
Rb ×8 at 0.1604 0.6604 0.5000
Co ×4 at 0.0000 0.5000 0.2500
Cl ×16 at 0.1466 0.6466 0.1525
Cl ×4 at 0.0000 0.0000 0.0000
Volume 263.4 Å³ per formula unit, formation energy −1657 kJ/mol
Same arrangement of atoms: Cs3ZnBr5, Cs3MgH5, Ba3CrO5, Rb3MgH5